Crystal structures (calculated, machine-learned potential, ±0.05 eV/atom)

### Pr2Au5F21
Space group P4_12_12 (No. 92), 112 atoms in the conventional cell
Cell: a = 8.271 Å, c = 25.668 Å
Pr ×8 at 0.0486 0.4291 0.9981; neighbours 9 F at 2.27–2.51 Å
Au ×8 at 0.9011 0.8605 0.8452; neighbours 4 F at 1.88–1.93 Å
Au ×8 at 0.7020 0.3247 0.8893; neighbours 4 F at 1.91 Å
Au ×4 at 0.0653 0.0653 0.5000; neighbours 4 F at 1.91 Å
F ×8 at 0.0874 0.2777 0.8047; neighbours 1 Au at 1.92 Å, 1 Pr at 2.43 Å
F ×8 at 0.5412 0.1942 0.4536; neighbours 1 Au at 1.92 Å, 1 Pr at 2.37 Å
F ×8 at 0.4123 0.3163 0.3652; neighbours 1 Au at 1.88 Å
F ×8 at 0.4359 0.7961 0.7512; neighbours 1 Au at 1.91 Å, 1 Pr at 2.46 Å
F ×8 at 0.5668 0.1836 0.6649; neighbours 1 Au at 1.91 Å, 1 Pr at 2.42 Å
F ×8 at 0.4185 0.7985 0.3393; neighbours 1 Au at 1.92 Å, 1 Pr at 2.51 Å
F ×8 at 0.9532 0.6837 0.6894; neighbours 1 Au at 1.92 Å, 1 Pr at 2.45 Å
F ×8 at 0.8336 0.0691 0.5008; neighbours 1 Au at 1.92 Å, 1 Pr at 2.38 Å
F ×8 at 0.4115 0.7867 0.5536; neighbours 1 Au at 1.93 Å, 1 Pr at 2.31 Å
F ×4 at 0.2786 0.2786 0.0000; neighbours 2 Pr at 2.27 Å
F ×8 at 0.0273 0.8513 0.1066; neighbours 1 Au at 1.90 Å
Volume 439.0 Å³ per formula unit, formation energy -1.979 eV/atom
Same arrangement of atoms: La2Au5F21, Nd2Au5F21, Sm2Au5F21, Gd2Au5F21

### ReFe
Space group P-6m2 (No. 187), 2 atoms in the conventional cell
Cell: a = 2.666 Å, c = 4.163 Å
Fe ×1 at 0.0000 0.0000 0.0000; neighbours 6 Re at 2.59 Å, 6 Fe at 2.67 Å
Re ×1 at 0.6667 0.3333 0.5000; neighbours 6 Fe at 2.59 Å, 6 Re at 2.67 Å
Volume 25.6 Å³ per formula unit, formation energy 0.164 eV/atom
Same arrangement of atoms: SrYb, TcRh, TcCo, HfTl